Crystal structure (calculated, ±0.7 kcal/mol per atom)

Li2MnFeB2O6
Space group P-1 (No. 2), 24 atoms in the conventional cell
Cell: a = 5.093 Å, b = 5.163 Å, c = 10.693 Å, α = 76.37 °, β = 78.43 °, γ = 60.69 °
Li ×2 at 0.3892 0.5423 0.8438
Li ×2 at 0.1013 0.9653 0.6658
Mn ×2 at 0.2224 0.3653 0.3804
Fe ×2 at 0.7131 0.8688 0.8809
B ×2 at 0.0551 0.2095 0.8740
B ×2 at 0.4402 0.2948 0.6332
O ×2 at 0.7959 0.4770 0.8442
O ×2 at 0.2938 0.2193 0.9135
O ×2 at 0.0837 0.9430 0.8566
O ×2 at 0.7009 0.0335 0.6640
O ×2 at 0.4002 0.5664 0.6510
O ×2 at 0.2110 0.2784 0.5888
Volume 118.5 Å³ per formula unit, formation energy -654 kcal/mol